## Relaxed crystal structures (computed, ±1.2 kcal/mol per atom)

### Li8CoO4F2
Space group Cmc2_1 (No. 36), 60 atoms in the conventional cell
Cell: a = 9.468 Å, b = 5.595 Å, c = 10.628 Å
Li ×4 at 0.5000 0.8179 0.7243
Li ×4 at 0.5000 0.9169 0.3747
Li ×8 at 0.8356 0.5028 0.0960
Li ×8 at 0.3490 0.3439 0.7378
Li ×8 at 0.3155 0.3082 0.3598
Co ×4 at 0.5000 0.4673 0.9968
O ×4 at 0.5000 0.8460 0.5479
O ×8 at 0.8302 0.4968 0.2814
O ×4 at 0.5000 0.4798 0.3179
F ×8 at 0.3334 0.3284 0.5513
Volume 140.7 Å³ per formula unit, formation energy -750 kcal/mol

### Ca2NbO6F
Space group P1 (No. 1), 20 atoms in the conventional cell
Cell: a = 6.955 Å, b = 7.040 Å, c = 7.049 Å, α = 93.37 °, β = 119.12 °, γ = 116.60 °
Ca ×1 at 0.1653 0.1168 0.2325
Ca ×1 at 0.7299 0.9251 0.6116
Ca ×1 at 0.9127 0.4959 0.9087
Ca ×1 at 0.4556 0.9917 0.9669
Nb ×1 at 0.9029 0.5091 0.4529
Nb ×1 at 0.4158 0.4546 0.8982
O ×1 at 0.1854 0.1526 0.8833
O ×1 at 0.7200 0.7368 0.9106
O ×1 at 0.3617 0.3072 0.6341
O ×1 at 0.2561 0.6687 0.4385
O ×1 at 0.7755 0.1618 0.3903
O ×1 at 0.1920 0.5774 0.7609
O ×1 at 0.7146 0.8136 0.1103
O ×1 at 0.3045 0.4469 0.1277
O ×1 at 0.8234 0.6675 0.5764
O ×1 at 0.6473 0.2374 0.4694
O ×1 at 0.2113 0.8248 0.4865
O ×1 at 0.7239 0.4265 0.1238
F ×1 at 0.2375 0.8529 0.1222
F ×1 at 0.7645 0.1327 0.8952
Volume 126.1 Å³ per formula unit, formation energy -583 kcal/mol

### Tb2Fe2Si2C
Space group C2/m (No. 12), 14 atoms in the conventional cell
Cell: a = 9.771 Å, b = 4.549 Å, c = 5.919 Å, β = 126.19 °
Tb ×4 at 0.3096 0.0000 0.4051
Fe ×4 at 0.0722 0.0000 0.7734
Si ×4 at 0.8805 0.5000 0.0111
C ×2 at 0.0000 0.0000 0.0000
Volume 106.2 Å³ per formula unit, formation energy -15 kcal/mol

### Na3BeTh10F45
Space group P4_2/ncm (No. 138), 236 atoms in the conventional cell, origin choice 2
Cell: a = 11.736 Å, c = 23.315 Å
Na ×4 at 0.7500 0.7500 0.5531
Na ×8 at 0.5853 0.5853 0.3007
Th ×16 at 0.0157 0.7580 0.9520
Th ×16 at 0.4809 0.7437 0.6472
Th ×8 at 0.6059 0.6059 0.8006
Be ×4 at 0.7500 0.2500 0.2500
F ×8 at 0.6612 0.6612 0.6330
F ×8 at 0.6683 0.6683 0.9709
F ×8 at 0.5481 0.5481 0.7040
F ×8 at 0.5585 0.5585 0.9004
F ×8 at 0.6015 0.6015 0.4623
F ×8 at 0.6134 0.6134 0.1336
F ×8 at 0.4139 0.5861 0.0000
F ×8 at 0.3382 0.6618 0.5000
F ×4 at 0.7500 0.7500 0.7986
F ×16 at 0.0875 0.9182 0.8059
F ×16 at 0.7594 0.5603 0.8594
F ×16 at 0.7582 0.5561 0.7403
F ×16 at 0.0914 0.6043 0.8951
F ×16 at 0.3334 0.6654 0.9012
F ×16 at 0.3359 0.6899 0.7096
F ×16 at 0.5335 0.7448 0.5497
Volume 802.8 Å³ per formula unit, formation energy -5765 kcal/mol